# Relaxed crystal structure (calculated, machine-learned potential, ±0.7 kcal/mol per atom)

### RbMgCrF6
Space group Imma (No. 74), 36 atoms in the conventional cell
Cell: a = 7.142 Å, b = 7.196 Å, c = 10.189 Å
Rb ×4 at 0.0000 0.2500 0.6060; neighbours 12 F at 2.90–3.60 Å
Mg ×4 at 0.7500 0.2500 0.2500; neighbours 6 F at 1.93–1.98 Å
Cr ×4 at 0.5000 0.0000 0.5000; neighbours 6 F at 1.88–1.92 Å
F ×4 at 0.5000 0.2500 0.5650; neighbours 2 Cr at 1.92 Å, 3 Rb at 3.35–3.60 Å
F ×4 at 0.0000 0.7500 0.6789; neighbours 2 Mg at 1.93 Å, 1 Rb at 2.90 Å
F ×16 at 0.3091 0.4492 0.3776; neighbours 1 Cr at 1.88 Å, 1 Mg at 1.98 Å, 2 Rb at 3.10–3.51 Å
Volume 130.9 Å³ per formula unit, formation energy −695 kcal/mol